Lowest-energy products of mixtures of solids, 0 K (computed)

Ce2S3 + 2 Er2S3 ⟶ CeEr3S6 + CeErS3   -0.38 ± 0.3 eV
NdF3 + AlF3: no products of lower energy found

As2S3 + Tb2S3: no products of lower energy found
Dy2Se3 + 2 Tb ⟶ Dy + DySe + 2 TbSe   −142 ± 30 kJ/mol
RuS2 + U ⟶ Ru + US2   −327 ± 30 kJ/mol
2 PCl5 + 5 Zn ⟶ 2 P + 5 ZnCl2   −1225 ± 30 kJ/mol
5 MoCl6 + 6 Pa ⟶ 2 Mo + 3 MoCl2 + 6 PaCl4   −4743 ± 80 kJ/mol
NaCl + Eu: no products of lower energy found
Li2Te + Bi2Te3: no products of lower energy found
5 Sm2Se3 + 5 PbSe2 ⟶ Se + 5 PbSe + Sm10Se19   −183 ± 150 kJ/mol
SnS2 + Rh2S3: no products of lower energy found
SiO2 + Au2O3: no products of lower energy found

PbBr2 + Cd -> Pb + CdBr2   -40 ± 8 kJ/mol
Sb2O3 + 2 Ac -> 2 Sb + Ac2O3   -1051 ± 13 kJ/mol
AgF + FeF3: no products of lower energy found
2 HgCl2 + Mo -> Hg2Cl2 + MoCl2   -113 ± 13 kJ/mol
SnBr4 + SmBr3: no products of lower energy found
Lu2O3 + Tb: no products of lower energy found

SnCl4 + 2 CsCl ⟶ Cs2SnCl6   -35 ± 1.5 kcal/mol
CoF3 + EuF2 ⟶ CoF2 + EuF3   -69 ± 1.2 kcal/mol
HgCl2 + 2 K ⟶ Hg + 2 KCl   -154 ± 2 kcal/mol
PtS2 + CuS: no products of lower energy found
3 GeBr4 + 4 Nd ⟶ 3 Ge + 4 NdBr3   -557 ± 9 kcal/mol
3 PCl5 + 5 Ho ⟶ 3 P + 5 HoCl3   -843 ± 10 kcal/mol

3 TaI5 + 5 La -> 3 Ta + 5 LaI3
Formation energies (kJ/mol): TaI5 -293; La 0; Ta 0; LaI3 -673.
ΔE = 3×(0) + 5×(-673) − 3×(-293) − 5×(0) = -2486 ± 40 kJ/mol

BI3 + NdI3: no products of lower energy found

4 K2Se + 23 Hg -> 2 KHg11 + K6HgSe4
Formation energies (kJ/mol): K2Se -370.65; Hg 0.00; KHg11 -122.80; K6HgSe4 -1251.58.
ΔE = 2×(-122.80) + 1×(-1251.58) − 4×(-370.65) − 23×(0.00) ≈ -15 ± 130 kJ/mol

RuTe2 + PdTe: no products of lower energy found

YbCl3 + AuCl3: no products of lower energy found

ZnSe + Nd2Se3: no products of lower energy found

3 WBr4 + 6 Tl -> 5 TlBr + TlW3Br7
Formation energies (kJ/mol): WBr4 -249.77; Tl 0.00; TlBr -165.21; TlW3Br7 -629.83.
ΔE = 5×(-165.21) + 1×(-629.83) − 3×(-249.77) − 6×(0.00) ≈ -707 ± 40 kJ/mol

CrO3 + 2 Pd -> PdO + PdCrO2
Formation energies (kJ/mol): CrO3 -587; Pd 0; PdO -113; PdCrO2 -627.
ΔE = 1×(-113) + 1×(-627) − 1×(-587) − 2×(0) = -153 ± 11 kJ/mol

InF3 + 2 PbF2 -> Pb2InF7
Formation energies (kJ/mol): InF3 -1061; PbF2 -672; Pb2InF7 -2430.
ΔE = 1×(-2430) − 1×(-1061) − 2×(-672) = -25 ± 7 kJ/mol

NbBr5 + IrBr3: no products of lower energy found

SnCl2 + Ba → Sn + BaCl2   -127 ± 1.8 kcal/mol
CeO2 + Tl2O: no products of lower energy found
BaS + Al: no products of lower energy found